# Crystal structure (computed, ±0.03 eV/atom)

K2CoV2O7
Space group P-42_1m (No. 113), 24 atoms in the conventional cell
Cell: a = 8.455 Å, c = 5.496 Å
K ×4 at 0.3397 0.1603 0.0083; neighbours 8 O at 2.70–3.11 Å
V ×4 at 0.8576 0.6424 0.4470; neighbours 4 O at 1.65–1.80 Å
Co ×2 at 0.5000 0.5000 0.5000; neighbours 4 O at 1.94 Å
O ×2 at 0.5000 0.0000 0.6617; neighbours 2 V at 1.80 Å, 2 K at 2.70 Å
O ×4 at 0.6445 0.1445 0.2531; neighbours 1 V at 1.65 Å, 3 K at 2.74–2.91 Å
O ×8 at 0.5890 0.3209 0.6749; neighbours 1 V at 1.71 Å, 1 Co at 1.94 Å, 2 K at 2.75–3.11 Å
Volume 196.4 Å³ per formula unit, formation energy −2.262 eV/atom
Same arrangement of atoms: Ca2MgSi2O7, Sr2MnSi2O7, Ca2ZnSi2O7, Sr2CoSi2O7